# Crystal structures (computed, from a machine-learned potential, ±1.2 kcal/mol per atom)

BeTiIr2
Space group Fm-3m (No. 225), 16 atoms in the conventional cell
Cell: a = 5.902 Å
Ti ×4 at 0.0000 0.0000 0.0000
Be ×4 at 0.0000 0.5000 0.0000
Ir ×8 at 0.2500 0.7500 0.7500
Volume 51.4 Å³ per formula unit, formation energy -72 kcal/mol
Same arrangement of atoms: FeRu2Ga, LiCuAu2, Ru2AlSn, ScRu2Sn

BeVIr2
Space group I4/mmm (No. 139), 8 atoms in the conventional cell
Cell: a = 3.946 Å, c = 6.424 Å
Be ×2 at 0.5000 0.5000 0.5000
V ×2 at 0.5000 0.5000 0.0000
Ir ×4 at 0.0000 0.5000 0.7500
Volume 50.0 Å³ per formula unit, formation energy -45 kcal/mol
Same arrangement of atoms: NiPd2Cu, Pd2CuGa

K2Na4Be2O5
Space group P4_2/mnm (No. 136), 26 atoms in the conventional cell
Cell: a = 5.903 Å, c = 9.964 Å
K ×4 at 0.8201 0.8201 0.0000
Na ×4 at 0.0000 0.5000 0.7500
Na ×4 at 0.5000 0.5000 0.2251
Be ×4 at 0.1877 0.1877 0.5000
O ×8 at 0.7251 0.7251 0.3622
O ×2 at 0.5000 0.5000 0.0000
Volume 173.6 Å³ per formula unit, formation energy -606 kcal/mol

K7Be12P12O48
Space group P1 (No. 1), 79 atoms in the conventional cell
Cell: a = 11.436 Å, b = 11.612 Å, c = 11.638 Å, α = 108.95 °, β = 109.59 °, γ = 108.28 °
K: neighbours 7 to 12 O at 2.64–3.50 Å
Be: neighbours 4 O at 1.55–1.71 Å
P: neighbours 4 O at 1.50–1.61 Å
O: neighbours 1 P at 1.50–1.61 Å, 1 Be at 1.55–1.71 Å, 1 to 2 K at 2.64–3.50 Å
Volume 1212.5 Å³ per formula unit, formation energy -4733 kcal/mol

KBeP3O9
Space group P2_12_12_1 (No. 19), 56 atoms in the conventional cell
Cell: a = 7.802 Å, b = 8.560 Å, c = 11.373 Å
K ×4 at 0.0019 0.7025 0.0686
Be ×4 at 0.1799 0.7934 0.3723
P ×4 at 0.3095 0.5050 0.2993
P ×4 at 0.3186 0.9971 0.2027
P ×4 at 0.6922 0.2040 0.8822
O ×4 at 0.2392 0.7452 0.5016
O ×4 at 0.7161 0.4003 0.4010
O ×4 at 0.5148 0.1403 0.8738
O ×4 at 0.2019 0.1519 0.2041
O ×4 at 0.4968 0.5781 0.3022
O ×4 at 0.7025 0.4311 0.1768
O ×4 at 0.3160 0.4220 0.1726
O ×4 at 0.1897 0.6409 0.2875
O ×4 at 0.2812 0.3899 0.3931
Volume 189.9 Å³ per formula unit, formation energy -846 kcal/mol

KBePO4
Space group Pna2_1 (No. 33), 28 atoms in the conventional cell
Cell: a = 8.279 Å, b = 8.459 Å, c = 4.908 Å
K ×4 at 0.9984 0.2860 0.2522
Be ×4 at 0.3157 0.4110 0.7410
P ×4 at 0.1920 0.0805 0.7396
O ×4 at 0.2600 0.2379 0.6404
O ×4 at 0.7543 0.4569 0.0271
O ×4 at 0.2503 0.4497 0.0447
O ×4 at 0.5094 0.4097 0.7403
Volume 85.9 Å³ per formula unit, formation energy -458 kcal/mol